# Mixtures of solids and their lowest-energy products at 0 K (computed)

Sc2S3 + W: no products of lower energy found

FeBr3 + 3 Li → Fe + 3 LiBr
Formation energies (eV): FeBr3 -2.62; Li 0.00; Fe 0.00; LiBr -3.57.
ΔE = 1×(0.00) + 3×(-3.57) − 1×(-2.62) − 3×(0.00) = -8.09 ± 0.14 eV

XeF2 + 2 CeF3 → Xe + 2 CeF4
Formation energies (eV): XeF2 -1.571; CeF3 -17.724; Xe 0.000; CeF4 -19.741.
ΔE = 1×(0.000) + 2×(-19.741) − 1×(-1.571) − 2×(-17.724) ≈ -2.46 ± 0.2 eV

* * *

# MgNi2ScSbO6 polymorphs (±7 meV/atom)

a) R3, 123.0 Å³ per formula unit, relative energy 37 meV/atom
   Mg: 6 O at 1.99–2.11 Å
   Sc: 6 O at 2.03–2.23 Å
   Ni: 6 O at 2.09–2.22 Å
   Sb: 6 O at 2.28–2.30 Å
   O: 1 Mg at 1.99–2.11 Å, 1 Sc at 2.03–2.23 Å, 2 Ni at 2.09–2.22 Å, 1 Sb at 2.28–2.30 Å
b) P1, 133.3 Å³ per formula unit, relative energy 52 meV/atom
   Mg: 4 O at 1.96–2.04 Å
   Sc: 6 O at 2.03–2.25 Å
   Ni: 4 to 5 O at 1.91–2.21 Å
   Sb: 4 O at 1.96–2.18 Å
   O: 0 to 1 Sb at 1.96–2.18 Å, 1 to 2 Ni at 1.91–2.21 Å, 0 to 1 Mg at 1.96–2.04 Å, 1 Sc at 2.03–2.25 Å
c) R3, 127.8 Å³ per formula unit, relative energy 0 meV/atom
   Mg: 6 O at 2.11–2.14 Å
   Sc: 6 O at 2.10–2.12 Å
   Ni: 3 to 6 O at 1.87–2.17 Å
   Sb: 3 O at 2.03 Å
   O: 1 to 2 Ni at 1.87–2.17 Å, 1 Sc at 2.10–2.12 Å, 1 Mg at 2.11–2.14 Å, 0 to 1 Sb at 2.03 Å
d) P1, 137.5 Å³ per formula unit, relative energy 76 meV/atom
   Mg: 4 O at 1.93–2.06 Å
   Sc: 6 O at 2.05–2.28 Å
   Ni: 4 to 5 O at 1.89–2.20 Å
   Sb: 4 O at 2.04–2.24 Å
   O: 0 to 1 Mg at 1.93–2.06 Å, 0 to 1 Sb at 2.04–2.24 Å, 1 to 2 Ni at 1.89–2.20 Å, 1 Sc at 2.05–2.28 Å

* * *

# ScSb polymorphs (±1.3 kJ/mol)

A) Cmmm, 46.6 Å³ per formula unit, energy above the lowest 58.9 kJ/mol; a = 4.271 Å, b = 5.601 Å, c = 3.896 Å
   Sc (0.500, 0.000, 0.000): 8 Sb at 2.89–3.41 Å, 6 Sc at 3.52–3.90 Å
   Sb (0.500, 0.500, 0.500): 8 Sc at 2.89–3.41 Å
B) Fm-3m, 49.4 Å³ per formula unit, energy above the lowest 0.0 kJ/mol; a = 5.824 Å
   Sc (0.000, 0.000, 0.500): 6 Sb at 2.91 Å, 12 Sc at 4.12 Å
   Sb (0.500, 0.500, 0.000): 6 Sc at 2.91 Å

* * *

# Sc2Se3 polymorphs (±7 meV/atom)

A) Immm, 119.1 Å³ per formula unit, energy above the lowest 34 meV/atom; a = 3.793 Å, b = 5.358 Å, c = 11.720 Å
   Sc (0.000, 0.000, 0.662): 6 Se at 2.67 Å
   Se (0.500, 0.000, 0.500): 4 Sc at 2.68 Å
   Se (0.000, 0.500, 0.678): 4 Sc at 2.67 Å
B) Fddd, 117.7 Å³ per formula unit, energy above the lowest 0 meV/atom; a = 7.644 Å, b = 10.775 Å, c = 22.865 Å; origin choice 2
   Sc (0.625, 0.625, 0.708): 6 Se at 2.68–2.71 Å
   Sc (0.125, 0.125, 0.374): 6 Se at 2.68–2.69 Å
   Se (0.374, 0.125, 0.625): 4 Sc at 2.68 Å
   Se (0.378, 0.126, 0.293): 4 Sc at 2.68–2.71 Å
C) C2/c, 117.5 Å³ per formula unit, energy above the lowest 39 meV/atom; a = 6.660 Å, b = 11.397 Å, c = 6.572 Å, β = 109.6 °
   Sc (0.000, 0.087, 0.750): 6 Se at 2.65–2.71 Å
   Sc (0.000, 0.253, 0.250): 6 Se at 2.68–2.70 Å
   Se (0.741, 0.585, 0.500): 4 Sc at 2.65–2.71 Å
   Se (0.250, 0.750, 0.500): 4 Sc at 2.66–2.70 Å

* * *

# Median bond lengths in relaxed crystals

bond,neighbours,"average length, median (Å)","average length, middle 80% (Å)",crystals,example
Sc–Se,4,2.47,2.45–2.49,7,Cu3HgScSe4
Ti–Se,4,2.39,2.35–2.63,10,Ti8Se3
V–Se,4,2.35,2.29–2.55,24,Cu3HgVSe4
Cr–Se,4,2.41,2.37–2.49,12,MgCu3CrSe4
Mn–Se,4,2.55,2.46–2.57,60,CdMnCr4Se8
Fe–Se,4,2.44,2.37–2.50,73,Cu2FeSnSe4
Co–Se,4,2.41,2.30–2.47,38,K6CoSe4
Ni–Se,4,2.35,2.30–2.39,29,SrCu3NiSe4
Cu–Se,4,2.46,2.40–2.56,446,NaCu3SnSe4
Zn–Se,4,2.46,2.44–2.49,100,Zn3MnCr8Se16

* * *

bond   neighbours  average length, median (Å)  average length, middle 80% (Å)  crystals  example
Sc–Se  4           2.47                        2.45–2.49                       7         CaCu3ScSe4
Sc–Se  6           2.70                        2.68–2.71                       22        K2ScP2Se7